## Relaxed crystal structures (calculated, machine-learned potential, ±1.5 kcal/mol per atom)

U3Pd3Sb4
Space group I-43d (No. 220), 40 atoms in the conventional cell
Cell: a = 9.653 Å
U ×12 at 0.2500 0.8750 0.0000; neighbours 4 Pd at 2.96 Å, 8 Sb at 3.32–3.37 Å, 8 U at 4.51 Å
Sb ×16 at 0.4142 0.5858 0.0858; neighbours 3 Pd at 2.71 Å, 6 U at 3.32–3.37 Å
Pd ×12 at 0.2500 0.3750 0.0000; neighbours 4 Sb at 2.71 Å, 4 U at 2.96 Å
Volume 224.9 Å³ per formula unit, formation energy -187 kcal/mol
Same arrangement of atoms: Ce3Cu3Sb4, U3Pt3Sn4, Pr3Pt3Bi4, Nd3Cu3Sb4

---

UPdSb
Space group P6_3mc (No. 186), 6 atoms in the conventional cell
Cell: a = 4.628 Å, c = 7.231 Å
U ×2 at 0.0000 0.0000 0.5165; neighbours 6 Pd at 2.98–3.52 Å, 6 Sb at 3.16–3.30 Å, 8 U at 3.62–4.63 Å
Sb ×2 at 0.3333 0.6667 0.2834; neighbours 4 Pd at 2.74–3.01 Å, 6 U at 3.16–3.30 Å
Pd ×2 at 0.3333 0.6667 0.7001; neighbours 4 Sb at 2.74–3.01 Å, 6 U at 2.98–3.52 Å
Volume 67.1 Å³ per formula unit, formation energy -53 kcal/mol
Same arrangement of atoms: NdAuSn, GdCuSn, TbAuGe, NdAuPb

---

U2PdSb4
Space group P-4m2 (No. 115), 7 atoms in the conventional cell
Cell: a = 4.345 Å, c = 9.210 Å
U ×2 at 0.0000 0.5000 0.7626; neighbours 2 Pd at 3.08 Å, 9 Sb at 3.15–3.66 Å, 4 U at 4.34 Å
Sb ×2 at 0.0000 0.5000 0.1598; neighbours 2 Pd at 2.62 Å, 5 U at 3.15–3.66 Å
Sb ×1 at 0.0000 0.0000 0.5000; neighbours 4 Sb at 3.07 Å, 4 U at 3.25 Å
Sb ×1 at 0.5000 0.5000 0.5000; neighbours 4 Sb at 3.07 Å, 4 U at 3.25 Å
Pd ×1 at 0.0000 0.0000 0.0000; neighbours 4 Sb at 2.62 Å, 4 U at 3.08 Å
Volume 173.9 Å³ per formula unit, formation energy -108 kcal/mol
Same arrangement of atoms: Ce2ZnBi4, Tb2NiSb4

---

YPdSb
Space group F-43m (No. 216), 12 atoms in the conventional cell
Cell: a = 6.505 Å
Y ×4 at 0.2500 0.7500 0.7500; neighbours 4 Pd at 2.82 Å, 6 Sb at 3.25 Å, 12 Y at 4.60 Å
Sb ×4 at 0.2500 0.2500 0.7500; neighbours 4 Pd at 2.82 Å, 6 Y at 3.25 Å
Pd ×4 at 0.5000 0.5000 0.5000; neighbours 4 Y at 2.82 Å, 4 Sb at 2.82 Å
Volume 68.8 Å³ per formula unit, formation energy -88 kcal/mol
Same arrangement of atoms: GdAuSn, NaBaSn, LuNiBi, TmNiBi